Polymorphs of KCeSiS4 (calculated, ±7 meV/atom)

A) P2_1, 175.0 Å³ per formula unit, relative energy 0 meV/atom; a = 6.509 Å, b = 6.590 Å, c = 8.564 Å, β = 107.7 °
   K (0.723, 0.500, 0.933): 8 S at 3.22–3.51 Å
   Ce (0.769, 0.517, 0.448): 8 S at 2.85–3.85 Å
   Si (0.214, 0.489, 0.313): 4 S at 2.09–2.13 Å
   S (0.400, 0.455, 0.564): 1 Si at 2.13 Å, 3 Ce at 2.89–3.85 Å, 1 K at 3.24 Å
   S (0.592, 0.988, 0.841): 1 Si at 2.09 Å, 1 Ce at 2.85 Å, 3 K at 3.22–3.51 Å
   S (0.018, 0.752, 0.280): 1 Si at 2.12 Å, 2 Ce at 2.90–2.92 Å, 2 K at 3.27–3.44 Å
   S (0.015, 0.751, 0.733): 1 Si at 2.12 Å, 2 Ce at 2.92–2.96 Å, 2 K at 3.29–3.36 Å
B) P2_1/m, 173.5 Å³ per formula unit, relative energy 2 meV/atom; a = 6.508 Å, b = 6.521 Å, c = 8.574 Å, β = 107.5 °
   K (0.724, 0.750, 0.934): 8 S at 3.22–3.40 Å
   Ce (0.767, 0.750, 0.447): 8 S at 2.85–3.42 Å
   Si (0.213, 0.750, 0.313): 4 S at 2.09–2.13 Å
   S (0.000, 0.503, 0.727): 1 Si at 2.11 Å, 2 Ce at 2.91–2.93 Å, 2 K at 3.30–3.36 Å
   S (0.408, 0.750, 0.159): 1 Si at 2.09 Å, 1 Ce at 2.85 Å, 3 K at 3.22–3.40 Å
   S (0.396, 0.750, 0.565): 1 Si at 2.13 Å, 3 Ce at 2.88–3.42 Å, 1 K at 3.24 Å

---

Polymorphs of KCeSnWO6

1) Cc, 156.4 Å³ per formula unit, energy above the lowest 6 meV/atom
   K: 12 O at 2.78–3.49 Å
   Ce: 6 O at 2.27–2.50 Å
   Sn: 4 O at 2.13–2.90 Å
   W: 6 O at 1.81–2.12 Å
   O: 1 W at 1.81–2.12 Å, 1 Ce at 2.27–2.50 Å, 0 to 1 Sn at 2.13–2.90 Å, 2 K at 2.78–3.49 Å
2) R3m, 156.5 Å³ per formula unit, energy above the lowest 0 meV/atom
   K: 12 O at 2.86–3.12 Å
   Ce: 6 O at 2.27–2.49 Å
   Sn: 3 O at 2.13 Å
   W: 6 O at 1.81–2.09 Å
   O: 1 W at 1.81–2.09 Å, 0 to 1 Sn at 2.13 Å, 1 Ce at 2.27–2.49 Å, 2 K at 2.86–3.12 Å

---

Polymorphs of KCl

1) Pm-3m, 51.8 Å³ per formula unit, energy above the lowest 50 meV/atom
   K: 8 Cl at 3.23 Å
   Cl: 8 K at 3.23 Å

2) Fm-3m, 60.3 Å³ per formula unit, energy above the lowest 0 meV/atom
   K: 6 Cl at 3.11 Å
   Cl: 6 K at 3.11 Å

---

Polymorphs of KClO3 (±3 kJ/mol)

a) Pnma, 82.8 Å³ per formula unit, energy above the lowest 0.0 kJ/mol
   K: 9 O at 2.78–3.06 Å, 7 Cl at 3.49–3.83 Å
   Cl: 3 O at 1.48 Å, 7 K at 3.49–3.83 Å
   O: 1 Cl at 1.48 Å, 3 K at 2.78–2.89 Å
   O: 1 Cl at 1.48 Å, 3 K at 2.78–3.06 Å

b) R3m, 78.3 Å³ per formula unit, energy above the lowest 2.1 kJ/mol
   K: 9 O at 2.84–2.94 Å, 6 Cl at 3.52–3.62 Å
   Cl: 3 O at 1.49 Å, 6 K at 3.52–3.62 Å
   O: 1 Cl at 1.49 Å, 3 K at 2.84–2.94 Å

c) P2_1/m, 82.7 Å³ per formula unit, energy above the lowest 0.1 kJ/mol
   K: 9 O at 2.77–3.06 Å, 7 Cl at 3.49–3.84 Å
   Cl: 3 O at 1.48 Å, 7 K at 3.49–3.84 Å
   O: 1 Cl at 1.48 Å, 3 K at 2.77–2.89 Å
   O: 1 Cl at 1.48 Å, 3 K at 2.78–3.06 Å